Relaxed crystal structure (computed, ±5 kJ/mol per atom)

### Sc2Co3Si
Space group P6_3/mmc (No. 194), 12 atoms in the conventional cell
Cell: a = 5.019 Å, c = 7.556 Å
Sc ×4; neighbours 9 Co at 2.74–2.89 Å, 4 Sc at 2.86–3.04 Å, 3 Si at 2.93 Å
Co ×6; neighbours 2 Si at 2.40 Å, 4 Co at 2.46–2.56 Å, 6 Sc at 2.74–2.89 Å
Si ×2; neighbours 6 Co at 2.40 Å, 6 Sc at 2.93 Å
Volume 82.4 Å³ per formula unit, formation energy -344 kJ/mol